# Crystal structures (calculated, ±0.05 eV/atom)

### MgCd5
Space group Cm (No. 8), 12 atoms in the conventional cell
Cell: a = 11.635 Å, b = 3.071 Å, c = 7.356 Å, β = 108.11 °
Mg ×2 at 0.8881 0.5000 0.2764; neighbours 10 Cd at 3.00–3.14 Å, 2 Mg at 3.07 Å
Cd ×2 at 0.9969 0.0000 0.0025; neighbours 10 Cd at 3.02–3.18 Å, 2 Mg at 3.10 Å
Cd ×2 at 0.6666 0.0000 0.3318; neighbours 9 Cd at 3.02–3.15 Å, 3 Mg at 3.13 Å
Cd ×2 at 0.5568 0.5000 0.6129; neighbours 10 Cd at 3.03–3.15 Å, 2 Mg at 3.05 Å
Cd ×2 at 0.8347 0.5000 0.6622; neighbours 11 Cd at 3.02–3.18 Å, 1 Mg at 3.09 Å
Cd ×2 at 0.7232 0.0000 0.9474; neighbours 2 Mg at 3.00 Å, 10 Cd at 3.03–3.18 Å
Volume 124.9 Å³ per formula unit, formation energy -0.023 eV/atom

### Sc2Ru12P7
Space group P-6 (No. 174), 21 atoms in the conventional cell
Cell: a = 9.287 Å, c = 3.856 Å
Sc ×1 at 0.6667 0.3333 0.5000; neighbours 6 P at 2.87 Å, 12 Ru at 3.04–3.67 Å, 2 Sc at 3.86 Å
Sc ×1 at 0.3333 0.6667 0.0000; neighbours 6 P at 2.95 Å, 12 Ru at 3.06–3.37 Å, 2 Sc at 3.86 Å
P ×3 at 0.5956 0.7172 0.5000; neighbours 7 Ru at 2.27–2.50 Å, 2 Sc at 2.95 Å
P ×1 at 0.0000 0.0000 0.0000; neighbours 9 Ru at 2.22–2.57 Å
P ×3 at 0.8818 0.5751 0.0000; neighbours 7 Ru at 2.23–2.79 Å, 2 Sc at 2.87 Å
Ru ×3 at 0.5547 0.9469 0.5000; neighbours 4 P at 2.27–2.42 Å, 5 Ru at 2.72–2.88 Å, 3 Sc at 3.06–3.20 Å
Ru ×3 at 0.9122 0.1228 0.5000; neighbours 5 P at 2.35–2.79 Å, 9 Ru at 2.77–2.95 Å, 1 Sc at 3.67 Å
Ru ×3 at 0.7258 0.8893 0.0000; neighbours 4 P at 2.22–2.41 Å, 7 Ru at 2.64–2.80 Å, 1 Sc at 3.17 Å
Ru ×3 at 0.4285 0.0679 0.0000; neighbours 4 P at 2.23–2.50 Å, 5 Ru at 2.64–2.87 Å, 3 Sc at 3.04–3.37 Å
Volume 288.0 Å³ per formula unit, formation energy -0.721 eV/atom

### LiCuV4O12
Space group C2 (No. 5), 36 atoms in the conventional cell
Cell: a = 9.784 Å, b = 8.704 Å, c = 5.812 Å, β = 110.61 °
Li ×2 at 0.5000 0.4156 0.5000; neighbours 6 O at 2.01–2.34 Å
V ×4 at 0.2910 0.0924 0.4985; neighbours 4 O at 1.62–1.79 Å
V ×4 at 0.2998 0.9098 0.0142; neighbours 4 O at 1.67–1.76 Å
Cu ×2 at 0.5000 0.5803 0.0000; neighbours 6 O at 1.95–1.99 Å
O ×4 at 0.1073 0.0785 0.3574; neighbours 1 V at 1.70 Å, 1 Cu at 1.97 Å, 1 Li at 2.10 Å
O ×4 at 0.3417 0.2700 0.5064; neighbours 1 V at 1.62 Å, 1 Li at 2.01 Å
O ×4 at 0.1169 0.9128 0.9282; neighbours 1 V at 1.68 Å, 1 Cu at 1.99 Å, 1 Li at 2.34 Å
O ×4 at 0.3700 0.9930 0.3072; neighbours 2 V at 1.75–1.78 Å
O ×4 at 0.3536 0.0171 0.8045; neighbours 2 V at 1.76–1.79 Å
O ×4 at 0.3589 0.7287 0.0317; neighbours 1 V at 1.67 Å, 1 Cu at 1.95 Å
Volume 231.6 Å³ per formula unit, formation energy -2.039 eV/atom

### CaPtAl
Space group Pnma (No. 62), 12 atoms in the conventional cell
Cell: a = 7.126 Å, b = 4.284 Å, c = 7.744 Å
Ca ×4 at 0.5207 0.2500 0.8230; neighbours 6 Pt at 2.97–3.79 Å, 6 Al at 3.14–3.32 Å, 6 Ca at 3.49–4.28 Å
Al ×4 at 0.6450 0.2500 0.4343; neighbours 4 Pt at 2.57–2.66 Å, 6 Ca at 3.14–3.32 Å
Pt ×4 at 0.7887 0.2500 0.1172; neighbours 4 Al at 2.57–2.66 Å, 6 Ca at 2.97–3.79 Å
Volume 59.1 Å³ per formula unit, formation energy -0.901 eV/atom

### Ca5Rh19P12
Space group P-62m (No. 189), 36 atoms in the conventional cell
Cell: a = 12.558 Å, c = 3.872 Å
Ca ×3 at 0.0000 0.1838 0.0000; neighbours 6 P at 2.98–3.00 Å, 10 Rh at 3.01–3.32 Å, 4 Ca at 3.87–4.00 Å
Ca ×2 at 0.6667 0.3333 0.5000; neighbours 6 P at 2.93 Å, 12 Rh at 3.10–3.67 Å, 2 Ca at 3.87 Å
P ×6 at 0.4829 0.3149 0.0000; neighbours 7 Rh at 2.28–2.75 Å, 2 Ca at 2.93 Å
P ×3 at 0.8195 0.0000 0.5000; neighbours 5 Rh at 2.27–2.37 Å, 4 Ca at 3.00 Å
P ×3 at 0.3643 0.0000 0.5000; neighbours 7 Rh at 2.28–2.50 Å, 2 Ca at 2.98 Å
Rh ×6 at 0.8036 0.1804 0.5000; neighbours 4 P at 2.37–2.40 Å, 5 Rh at 2.75–2.87 Å, 3 Ca at 3.12–3.15 Å
Rh ×6 at 0.6414 0.5124 0.0000; neighbours 4 P at 2.28–2.50 Å, 5 Rh at 2.75–2.85 Å, 3 Ca at 3.10–3.32 Å
Rh ×3 at 0.0000 0.7144 0.0000; neighbours 4 P at 2.32–2.34 Å, 6 Rh at 2.76–2.87 Å, 2 Ca at 3.15 Å
Rh ×3 at 0.0000 0.5461 0.5000; neighbours 5 P at 2.28–2.75 Å, 8 Rh at 2.85–2.87 Å, 2 Ca at 3.67 Å
Rh ×1 at 0.0000 0.0000 0.5000; neighbours 3 P at 2.27 Å, 6 Ca at 3.01 Å
Volume 528.9 Å³ per formula unit, formation energy -0.942 eV/atom

### Rb2TlAlI6
Space group Fm-3m (No. 225), 40 atoms in the conventional cell
Cell: a = 11.914 Å
Rb ×8 at 0.2500 0.7500 0.7500; neighbours 12 I at 4.22 Å
Al ×4 at 0.0000 0.0000 0.5000; neighbours 6 I at 2.73 Å
Tl ×4 at 0.5000 0.5000 0.0000; neighbours 6 I at 3.23 Å
I ×24 at 0.2291 0.5000 0.0000; neighbours 1 Al at 2.73 Å, 1 Tl at 3.23 Å, 4 Rb at 4.22 Å
Volume 422.7 Å³ per formula unit, formation energy -1.061 eV/atom